# Relaxed crystal structures (computed, machine-learned potential, ±0.05 eV per atom)

### MoPNO7
Space group P2_1/c (No. 14), 40 atoms in the conventional cell
Cell: a = 6.037 Å, b = 7.991 Å, c = 12.305 Å, β = 98.35 °
Mo ×4; neighbours 6 O at 1.67–2.63 Å
P ×4; neighbours 4 O at 1.50–1.63 Å
N ×4; neighbours 2 O at 1.18–1.42 Å
O ×4; neighbours 1 N at 1.18 Å, 1 Mo at 2.63 Å
O ×4; neighbours 1 Mo at 1.68 Å
O ×4; neighbours 1 P at 1.51 Å, 1 Mo at 1.97 Å
O ×4; neighbours 1 P at 1.52 Å, 1 Mo at 1.99 Å
O ×4; neighbours 1 P at 1.50 Å, 1 Mo at 2.16 Å
O ×4; neighbours 1 N at 1.42 Å, 1 P at 1.63 Å
O ×4; neighbours 1 Mo at 1.67 Å
Volume 146.8 Å³ per formula unit, formation energy -15.31 eV per formula unit

### MoP2N2O9
Space group C2/c (No. 15), 112 atoms in the conventional cell
Cell: a = 10.397 Å, b = 9.924 Å, c = 15.575 Å, β = 95.49 °
Mo ×8; neighbours 6 O at 1.68–2.20 Å
P ×8; neighbours 4 O at 1.47–1.61 Å
P ×8; neighbours 4 O at 1.48–1.62 Å
N ×8; neighbours 2 O at 1.39 Å
N ×8; neighbours 1 N at 1.10 Å
O ×8; neighbours 1 P at 1.50 Å, 1 Mo at 2.05 Å
O ×8; neighbours 1 N at 1.39 Å, 1 P at 1.61 Å
O ×8; neighbours 1 P at 1.47 Å, 1 Mo at 2.20 Å
O ×8; neighbours 2 P at 1.59 Å
O ×8; neighbours 1 P at 1.48 Å, 1 Mo at 2.18 Å
O ×8; neighbours 1 P at 1.50 Å, 1 Mo at 2.03 Å
O ×8; neighbours 1 N at 1.40 Å, 1 P at 1.62 Å
O ×8; neighbours 1 Mo at 1.68 Å
O ×8; neighbours 1 Mo at 1.68 Å
Volume 200.0 Å³ per formula unit, formation energy -21.39 eV per formula unit

### MoPNO7
Space group Pbam (No. 55), 40 atoms in the conventional cell
Cell: a = 7.481 Å, b = 12.660 Å, c = 5.832 Å
Mo ×4; neighbours 6 O at 1.70–2.22 Å
P ×4; neighbours 4 O at 1.53 Å
N ×4; neighbours 1 O at 1.07 Å
O ×8; neighbours 1 Mo at 1.70 Å
O ×4; neighbours 1 P at 1.53 Å, 1 Mo at 1.94 Å
O ×4; neighbours 1 P at 1.53 Å, 1 Mo at 2.04 Å
O ×8; neighbours 1 P at 1.54 Å, 1 Mo at 2.22 Å
O ×4; neighbours 1 N at 1.07 Å
Volume 138.1 Å³ per formula unit, formation energy -15.93 eV per formula unit

### Mo3N2S13O
Space group P1 (No. 1), 19 atoms in the conventional cell
Cell: a = 5.691 Å, b = 9.579 Å, c = 9.957 Å, α = 114.92 °, β = 105.89 °, γ = 94.78 °
Mo ×1; neighbours 7 S at 2.37–2.53 Å, 2 Mo at 2.72 Å
Mo ×1; neighbours 7 S at 2.36–2.49 Å, 2 Mo at 2.71 Å
Mo ×1; neighbours 7 S at 2.36–2.49 Å, 2 Mo at 2.71 Å
S ×1; neighbours 1 S at 2.04 Å, 1 Mo at 2.53 Å
S ×1; neighbours 1 S at 2.02 Å, 1 Mo at 2.44 Å
S ×1; neighbours 1 S at 2.04 Å, 2 Mo at 2.41 Å
S ×1; neighbours 1 S at 2.04 Å, 2 Mo at 2.49 Å
S ×1; neighbours 1 S at 2.03 Å, 2 Mo at 2.49 Å
S ×1; neighbours 1 N at 1.47 Å, 1 S at 2.04 Å, 1 Mo at 2.41 Å
S ×1; neighbours 1 S at 2.02 Å, 1 Mo at 2.46 Å
S ×1; neighbours 1 S at 2.04 Å, 2 Mo at 2.46 Å
S ×1; neighbours 1 S at 2.02 Å, 1 Mo at 2.41 Å
S ×1; neighbours 3 Mo at 2.36 Å
S ×1; neighbours 1 S at 2.04 Å, 2 Mo at 2.42 Å
S ×1; neighbours 1 S at 2.03 Å, 2 Mo at 2.40 Å
S ×1; neighbours 1 S at 2.02 Å, 1 Mo at 2.45 Å
N ×1; neighbours 1 S at 1.47 Å
N ×1; neighbours 1 O at 1.13 Å
O ×1; neighbours 1 N at 1.13 Å
Volume 461.0 Å³ per formula unit, formation energy -2.32 eV per formula unit

### Mo3N2SeO12
Space group P6_3 (No. 173), 36 atoms in the conventional cell
Cell: a = 7.163 Å, c = 14.069 Å
Mo ×6; neighbours 5 O at 1.67–2.03 Å
Se ×2; neighbours 3 O at 1.60 Å
N ×2
N ×2
O ×6; neighbours 2 Mo at 1.81–2.03 Å
O ×6; neighbours 1 Mo at 1.67 Å
O ×6; neighbours 2 Mo at 1.80–2.01 Å
O ×6; neighbours 1 Se at 1.60 Å
Volume 312.6 Å³ per formula unit, formation energy -13.70 eV per formula unit

### Mo3N2TeO12
Space group P6_3/m (No. 176), 36 atoms in the conventional cell
Cell: a = 7.331 Å, c = 11.483 Å
Te ×2; neighbours 6 O at 1.93 Å
Mo ×6; neighbours 6 O at 1.72–2.23 Å
N ×4
O ×6; neighbours 2 Mo at 1.73–2.14 Å
O ×12; neighbours 1 Mo at 1.91 Å, 1 Te at 1.93 Å
O ×6; neighbours 2 Mo at 1.72–2.23 Å
Volume 267.3 Å³ per formula unit, formation energy -15.88 eV per formula unit

### Pb3MoN3
Space group P6_3/m (No. 176), 14 atoms in the conventional cell
Cell: a = 8.237 Å, c = 5.239 Å
Mo ×2; neighbours 3 N at 1.84 Å
Pb ×6; neighbours 4 N at 2.34–3.01 Å
N ×6; neighbours 1 Mo at 1.84 Å, 4 Pb at 2.34–3.01 Å
Volume 153.9 Å³ per formula unit, formation energy 3.79 eV per formula unit

### Pd2Mo3N
Space group P4_132 (No. 213), 24 atoms in the conventional cell
Cell: a = 6.798 Å
Mo ×12; neighbours 2 N at 2.13 Å, 6 Pd at 2.75–2.88 Å, 6 Mo at 2.85–2.88 Å
Pd ×8; neighbours 3 Pd at 2.56 Å, 9 Mo at 2.75–2.88 Å
N ×4; neighbours 6 Mo at 2.13 Å
Volume 78.5 Å³ per formula unit, formation energy -1.47 eV per formula unit